Relaxed crystal structures (calculated, from a machine-learned potential, ±0.07 eV per atom)

Mg6FeB
Space group Amm2 (No. 38), 16 atoms in the conventional cell
Cell: a = 3.204 Å, b = 9.344 Å, c = 10.129 Å
Mg ×4 at 0.0000 0.6668 0.1213; neighbours 2 B at 2.54 Å, 1 Fe at 2.74 Å, 10 Mg at 3.07–3.52 Å
Mg ×2 at 0.0000 0.5000 0.8424; neighbours 10 Mg at 3.03–3.23 Å
Mg ×4 at 0.5000 0.7730 0.8738; neighbours 1 B at 2.51 Å, 2 Fe at 2.68 Å, 9 Mg at 3.00–3.20 Å
Mg ×2 at 0.5000 0.5000 0.5826; neighbours 2 Fe at 2.90 Å, 10 Mg at 3.00–3.52 Å
Fe ×2 at 0.0000 0.5000 0.3437; neighbours 2 B at 1.91 Å, 8 Mg at 2.68–2.90 Å, 2 Fe at 3.20 Å
B ×2 at 0.5000 0.5000 0.2410; neighbours 2 Fe at 1.91 Å, 6 Mg at 2.51–2.54 Å
Volume 151.6 Å³ per formula unit, formation energy 1.15 eV per formula unit

TiSn2O4
Space group P4_2/mbc (No. 135), 28 atoms in the conventional cell
Cell: a = 8.461 Å, c = 5.887 Å
Ti ×4 at 0.0000 0.5000 0.2500; neighbours 6 O at 1.96 Å
Sn ×8 at 0.3533 0.3382 0.5000; neighbours 4 O at 2.09–2.77 Å
O ×8 at 0.4024 0.8796 0.5000; neighbours 2 Ti at 1.97 Å, 2 Sn at 2.19–2.77 Å
O ×8 at 0.1641 0.6641 0.7500; neighbours 1 Ti at 1.96 Å, 2 Sn at 2.09 Å
Volume 105.4 Å³ per formula unit, formation energy −15.68 eV per formula unit

MgSn2O4
Space group P2_1/c (No. 14), 28 atoms in the conventional cell
Cell: a = 3.169 Å, b = 16.252 Å, c = 7.231 Å, β = 98.74 °
Mg ×4 at 0.6495 0.2576 0.7171; neighbours 5 O at 2.01–2.09 Å
Sn ×4 at 0.2457 0.4136 0.9742; neighbours 6 O at 2.03–2.11 Å
Sn ×4 at 0.0710 0.1080 0.9775; neighbours 4 O at 2.13–2.71 Å
O ×4 at 0.5616 0.3050 0.4487; neighbours 2 Mg at 2.01–2.07 Å, 2 Sn at 2.13 Å
O ×4 at 0.2001 0.8566 0.3879; neighbours 3 Sn at 2.07–2.71 Å, 1 Mg at 2.09 Å
O ×4 at 0.2997 0.5195 0.1445; neighbours 3 Sn at 2.09–2.11 Å
O ×4 at 0.8398 0.6669 0.2427; neighbours 2 Mg at 2.02–2.03 Å, 2 Sn at 2.03–2.22 Å
Volume 92.0 Å³ per formula unit, formation energy −14.59 eV per formula unit

Co3La4NbO12
Space group P-1 (No. 2), 20 atoms in the conventional cell
Cell: a = 5.518 Å, b = 5.599 Å, c = 7.887 Å, α = 90.56 °, β = 90.21 °, γ = 90.27 °
La ×2 at 0.0081 0.0383 0.2661; neighbours 11 O at 2.37–3.28 Å
La ×2 at 0.5074 0.4482 0.7342; neighbours 11 O at 2.43–3.32 Å
Nb ×1 at 0.0000 0.5000 0.0000; neighbours 6 O at 1.97 Å
Co ×1 at 0.0000 0.5000 0.5000; neighbours 6 O at 2.06–2.08 Å
Co ×1 at 0.5000 0.0000 0.0000; neighbours 6 O at 2.08–2.10 Å
Co ×1 at 0.5000 0.0000 0.5000; neighbours 6 O at 1.94 Å
O ×2 at 0.9257 0.4842 0.2439; neighbours 1 Nb at 1.97 Å, 1 Co at 2.06 Å, 4 La at 2.43–3.15 Å
O ×2 at 0.4187 0.0187 0.7405; neighbours 2 Co at 1.95–2.10 Å, 4 La at 2.38–3.23 Å
O ×2 at 0.2207 0.7943 0.4606; neighbours 2 Co at 1.94–2.07 Å, 4 La at 2.37–3.32 Å
O ×2 at 0.7118 0.6971 0.9597; neighbours 1 Nb at 1.97 Å, 1 Co at 2.09 Å, 3 La at 2.51–2.83 Å
O ×2 at 0.2971 0.2794 0.4604; neighbours 2 Co at 1.95–2.08 Å, 4 La at 2.43–3.28 Å
O ×2 at 0.8034 0.2114 0.9558; neighbours 1 Nb at 1.97 Å, 1 Co at 2.08 Å, 3 La at 2.47–2.87 Å
Volume 243.7 Å³ per formula unit, formation energy −57.50 eV per formula unit

Li3Ni5O8
Space group R-3 (No. 148), 48 atoms in the conventional cell
Cell: a = 5.754 Å, c = 14.189 Å
Li ×9 at 0.1667 0.3333 0.8333; neighbours 6 O at 2.00–2.20 Å
Ni ×3 at 0.6667 0.3333 0.8333; neighbours 6 O at 2.05 Å
Ni ×3 at 0.3333 0.6667 0.6667; neighbours 6 O at 2.04 Å
Ni ×9 at 0.8333 0.1667 0.6667; neighbours 6 O at 1.88–2.09 Å
O ×6 at 0.0000 0.0000 0.7356; neighbours 3 Ni at 1.93 Å, 3 Li at 2.16 Å
O ×18 at 0.4794 0.4704 0.7454; neighbours 4 Ni at 1.88–2.09 Å, 2 Li at 2.00–2.20 Å
Volume 135.6 Å³ per formula unit, formation energy −23.67 eV per formula unit

Sr2CuPb2FeO6
Space group Pnc2 (No. 30), 24 atoms in the conventional cell
Cell: a = 12.181 Å, b = 5.517 Å, c = 5.431 Å
Sr ×4 at 0.3572 0.9996 0.5098; neighbours 9 O at 2.58–2.84 Å
Fe ×2 at 0.5000 0.0000 0.0090; neighbours 6 O at 1.94–2.17 Å
Cu ×2 at 0.0000 0.0000 0.5366; neighbours 2 O at 1.86 Å
Pb ×4 at 0.1468 0.4886 0.4975; neighbours 4 O at 2.14–3.08 Å
O ×4 at 0.1477 0.0823 0.5599; neighbours 1 Cu at 1.86 Å, 3 Pb at 2.27–3.08 Å, 1 Sr at 2.61 Å
O ×4 at 0.3222 0.5091 0.5093; neighbours 1 Pb at 2.14 Å, 1 Fe at 2.17 Å, 4 Sr at 2.74–2.84 Å
O ×4 at 0.5019 0.7501 0.7588; neighbours 2 Fe at 1.94 Å, 4 Sr at 2.58–2.62 Å
Volume 182.5 Å³ per formula unit, formation energy −22.93 eV per formula unit

U3Ga2Ge3
Space group I4cm (No. 108), 32 atoms in the conventional cell
Cell: a = 7.721 Å, c = 11.066 Å
U ×8 at 0.1585 0.3415 0.0166; neighbours 6 Ge at 2.91–3.47 Å, 4 Ga at 3.01–3.49 Å, 9 U at 3.46–4.12 Å
U ×4 at 0.5000 0.5000 0.2532; neighbours 6 Ge at 2.76–3.00 Å, 4 Ga at 3.11 Å, 8 U at 3.91–4.12 Å
Ga ×8 at 0.1394 0.3606 0.3316; neighbours 3 Ge at 2.63–2.72 Å, 6 U at 3.01–3.49 Å, 1 Ga at 3.04 Å
Ge ×8 at 0.3523 0.1477 0.2033; neighbours 3 Ga at 2.63–2.72 Å, 6 U at 2.96–3.47 Å
Ge ×4 at 0.0000 0.0000 0.0027; neighbours 6 U at 2.76–2.91 Å
Volume 164.9 Å³ per formula unit, formation energy −3.94 eV per formula unit

V3O4F2
Space group P-1 (No. 2), 18 atoms in the conventional cell
Cell: a = 5.456 Å, b = 5.476 Å, c = 7.117 Å, α = 72.80 °, β = 71.98 °, γ = 72.55 °
V ×1 at 0.5000 0.5000 0.5000; neighbours 4 O at 1.96–1.98 Å, 2 F at 2.03 Å
V ×2 at 0.2043 0.1306 0.3484; neighbours 4 O at 1.76–1.99 Å, 2 F at 2.05–2.13 Å
V ×1 at 0.5000 0.5000 0.0000; neighbours 4 O at 1.93–2.02 Å, 2 F at 2.02 Å
V ×2 at 0.1456 0.1511 0.8335; neighbours 4 O at 1.87–2.02 Å, 2 F at 2.05–2.09 Å, 1 V at 2.79 Å
O ×2 at 0.1965 0.7929 0.9996; neighbours 3 V at 1.87–1.96 Å
O ×2 at 0.0667 0.0604 0.6255; neighbours 3 V at 1.85–1.99 Å
O ×2 at 0.3900 0.3921 0.3051; neighbours 3 V at 1.89–2.02 Å
O ×2 at 0.4747 0.8595 0.3249; neighbours 3 V at 1.76–2.02 Å
F ×2 at 0.8759 0.4588 0.3245; neighbours 3 V at 2.03–2.13 Å
F ×2 at 0.7351 0.7434 0.9610; neighbours 3 V at 2.02–2.05 Å
Volume 94.0 Å³ per formula unit, formation energy −24.41 eV per formula unit